# Relaxed crystal structure (computed, machine-learned potential, ±5 kJ/mol per atom)

### Pd2ZnIn
Space group P4/mmm (No. 123), 4 atoms in the conventional cell
Cell: a = 4.362 Å, c = 3.223 Å
Zn ×1 at 0.0000 0.0000 0.5000; neighbours 8 Pd at 2.71 Å, 4 In at 3.08 Å
In ×1 at 0.5000 0.5000 0.5000; neighbours 8 Pd at 2.71 Å, 4 Zn at 3.08 Å, 2 In at 3.22 Å
Pd ×2 at 0.5000 0.0000 0.0000; neighbours 4 In at 2.71 Å, 4 Zn at 2.71 Å, 6 Pd at 3.08–3.22 Å
Volume 61.3 Å³ per formula unit, formation energy -250 kJ/mol
Same arrangement of atoms: MgSc2Ag, ScRu2Al


### ZrPd2In
Space group P4/mmm (No. 123), 4 atoms in the conventional cell
Cell: a = 3.368 Å, c = 6.257 Å
Zr ×1 at 0.5000 0.5000 0.5000; neighbours 8 Pd at 2.81 Å, 2 In at 3.13 Å, 4 Zr at 3.37 Å
In ×1 at 0.5000 0.5000 0.0000; neighbours 8 Pd at 2.89 Å, 2 Zr at 3.13 Å, 4 In at 3.37 Å
Pd ×2 at 0.0000 0.0000 0.2617; neighbours 4 Zr at 2.81 Å, 4 In at 2.89 Å, 6 Pd at 2.98–3.37 Å
Volume 71.0 Å³ per formula unit, formation energy -269 kJ/mol
Same arrangement of atoms: Co2AlGa, MnRh2Tl, TiCo2Sn, TiFe2Al